# Crystal structures (calculated, from a machine-learned potential, ±3 kJ/mol per atom)

### CN4Cl
Space group P2_1 (No. 4), 24 atoms in the conventional cell
Cell: a = 6.204 Å, b = 11.971 Å, c = 6.671 Å, β = 106.27 °
C ×2 at 0.1402 0.8769 0.9062
C ×2 at 0.6371 0.6230 0.9069
N ×2 at 0.0066 0.1692 0.5186
N ×2 at 0.5050 0.3311 0.5191
N ×2 at 0.9890 0.0795 0.5446
N ×2 at 0.4855 0.4207 0.5445
N ×2 at 0.3213 0.8700 0.8853
N ×2 at 0.8181 0.6299 0.8860
N ×2 at 0.9286 0.8868 0.9079
N ×2 at 0.4254 0.6130 0.9085
Cl ×2 at 0.0947 0.3821 0.8477
Cl ×2 at 0.5973 0.1177 0.8476
Volume 118.9 Å³ per formula unit, formation energy 354 kJ/mol

---

### CNCl
Space group Pmmn (No. 59), 6 atoms in the conventional cell, origin choice 2
Cell: a = 3.892 Å, b = 5.341 Å, c = 5.690 Å
C ×2 at 0.7500 0.7500 0.5680
N ×2 at 0.2500 0.2500 0.6359
Cl ×2 at 0.7500 0.7500 0.8531
Volume 59.1 Å³ per formula unit, formation energy 94 kJ/mol

---

### C4NCl3
Space group P2_1/c (No. 14), 64 atoms in the conventional cell
Cell: a = 13.049 Å, b = 3.783 Å, c = 21.491 Å, β = 101.38 °
C ×4 at 0.6394 0.8359 0.1060
C ×4 at 0.1682 0.8827 0.0154
C ×4 at 0.1676 0.6785 0.3497
C ×4 at 0.2321 0.5928 0.3082
C ×4 at 0.6702 0.9236 0.1693
C ×4 at 0.8004 0.4003 0.5849
C ×4 at 0.7351 0.5662 0.4622
C ×4 at 0.7048 0.9237 0.0629
N ×4 at 0.1376 0.6963 0.4560
N ×4 at 0.6747 0.8396 0.0005
Cl ×4 at 0.0898 0.7586 0.0667
Cl ×4 at 0.0491 0.8748 0.3236
Cl ×4 at 0.5236 0.6274 0.0782
Cl ×4 at 0.5906 0.8270 0.2214
Cl ×4 at 0.6969 0.6684 0.3834
Cl ×4 at 0.1958 0.6927 0.2294
Volume 130.0 Å³ per formula unit, formation energy 1 kJ/mol

---

### Na2Nb2C8N3S4ClO19
Space group P-1 (No. 2), 78 atoms in the conventional cell
Cell: a = 9.993 Å, b = 10.460 Å, c = 13.319 Å, α = 85.27 °, β = 85.83 °, γ = 63.22 °
Na ×2 at 0.7521 0.3876 0.3109
Na ×2 at 0.9206 0.5778 0.7505
Nb ×2 at 0.5457 0.8243 0.9996
Nb ×2 at 0.6857 0.8941 0.5031
C ×2 at 0.4566 0.6802 0.8601
C ×2 at 0.6070 0.6700 0.8147
C ×2 at 0.5796 0.6645 0.1936
C ×2 at 0.9050 0.8439 0.6514
C ×2 at 0.8829 0.9859 0.5948
C ×2 at 0.8956 0.7034 0.3591
C ×2 at 0.7342 0.5971 0.1374
C ×2 at 0.8337 0.6093 0.4213
S ×2 at 0.4672 0.8865 0.6089
S ×2 at 0.3833 0.0367 0.8830
S ×2 at 0.2931 0.0426 0.0258
S ×2 at 0.4985 0.0613 0.6346
N ×2 at 0.0196 0.9755 0.1510
N ×2 at 0.3356 0.6654 0.4458
N ×2 at 0.8983 0.0203 0.1675
Cl ×2 at 0.7956 0.3504 0.9513
O ×2 at 0.6706 0.6005 0.7427
O ×2 at 0.8425 0.5001 0.1754
O ×2 at 0.4765 0.7599 0.1377
O ×2 at 0.9187 0.3974 0.9104
O ×2 at 0.7865 0.0219 0.5239
O ×2 at 0.3753 0.6476 0.8174
O ×2 at 0.9962 0.7821 0.7156
O ×2 at 0.9478 0.0521 0.6162
O ×2 at 0.8794 0.4834 0.4034
O ×2 at 0.7330 0.6791 0.4880
O ×2 at 0.7328 0.6558 0.0467
O ×2 at 0.3709 0.6509 0.5323
O ×2 at 0.6566 0.7417 0.8639
O ×2 at 0.8408 0.8329 0.3927
O ×2 at 0.4294 0.7276 0.9520
O ×2 at 0.7305 0.3792 0.5991
O ×2 at 0.5651 0.6282 0.2811
O ×2 at 0.9818 0.6616 0.2877
O ×2 at 0.8149 0.7945 0.6227
Volume 618.8 Å³ per formula unit, formation energy −4144 kJ/mol

---

### NbC2NCl8
Space group Cmc2_1 (No. 36), 48 atoms in the conventional cell
Cell: a = 7.871 Å, b = 9.025 Å, c = 16.453 Å
Nb ×4 at 0.0000 0.5873 0.6248
C ×4 at 0.0000 0.9316 0.8569
C ×4 at 0.0000 0.8419 0.7823
N ×4 at 0.0000 0.7678 0.7256
Cl ×8 at 0.6842 0.3859 0.9125
Cl ×4 at 0.0000 0.4369 0.7404
Cl ×4 at 0.0000 0.1195 0.8290
Cl ×4 at 0.0000 0.4079 0.5298
Cl ×8 at 0.7097 0.6120 0.6385
Cl ×4 at 0.0000 0.7905 0.5381
Volume 292.2 Å³ per formula unit, formation energy −785 kJ/mol

---

### Rb2Nb3C3N3S3Cl6O2
Space group P-1 (No. 2), 44 atoms in the conventional cell
Cell: a = 8.792 Å, b = 11.451 Å, c = 11.958 Å, α = 115.62 °, β = 99.49 °, γ = 100.59 °
Rb ×2 at 0.9867 0.8818 0.6140
Rb ×2 at 0.5822 0.7815 0.8299
Nb ×2 at 0.1978 0.5441 0.1452
Nb ×2 at 0.0933 0.3698 0.8662
Nb ×2 at 0.1165 0.6571 0.9758
C ×2 at 0.2770 0.8955 0.9029
C ×2 at 0.5216 0.6035 0.3823
C ×2 at 0.2431 0.1547 0.6504
S ×2 at 0.3414 0.9952 0.8458
S ×2 at 0.6934 0.9544 0.4566
S ×2 at 0.6798 0.6109 0.4901
N ×2 at 0.2350 0.8226 0.9442
N ×2 at 0.1904 0.2312 0.7253
N ×2 at 0.4122 0.5879 0.3022
Cl ×2 at 0.3433 0.3982 0.0153
Cl ×2 at 0.2473 0.5331 0.8134
Cl ×2 at 0.1241 0.7027 0.3293
Cl ×2 at 0.9023 0.6345 0.7999
Cl ×2 at 0.3692 0.7376 0.1436
Cl ×2 at 0.0265 0.8393 0.1270
O ×2 at 0.0417 0.5578 0.5259
O ×2 at 0.6964 0.7295 0.6240
Volume 512.9 Å³ per formula unit, formation energy −1719 kJ/mol


# Crystal structure (±0.03 eV/atom)

### NiC4NCl3
Space group P3 (No. 143), 18 atoms in the conventional cell
Cell: a = 7.933 Å, c = 5.747 Å
Ni ×1 at 0.3333 0.6667 0.5073; neighbours 6 Cl at 2.22 Å
Ni ×1 at 0.3333 0.6667 0.0073; neighbours 6 Cl at 2.37 Å
C ×1 at 0.0000 0.0000 0.6141; neighbours 3 C at 1.49 Å
C ×1 at 0.6667 0.3333 0.0227; neighbours 3 C at 1.49 Å
C ×3 at 0.9640 0.8513 0.7946; neighbours 1 N at 1.48 Å, 1 C at 1.49 Å
C ×3 at 0.7041 0.4825 0.2043; neighbours 1 N at 1.48 Å, 1 C at 1.49 Å
N ×1 at 0.0000 0.0000 0.9735; neighbours 3 C at 1.48 Å
N ×1 at 0.6667 0.3333 0.3822; neighbours 3 C at 1.48 Å
Cl ×3 at 0.1413 0.7225 0.2793; neighbours 2 Ni at 2.22–2.37 Å
Cl ×3 at 0.5241 0.6093 0.7359; neighbours 2 Ni at 2.22–2.37 Å
Volume 156.6 Å³ per formula unit, formation energy 1.204 eV/atom